Reactions of Sm2O3 with oxides of group 13 (calculated, ±0.3 eV)

| element | reaction | reaction energy per formula unit formed (eV) | change in volume (%) |
| --- | --- | --- | --- |
| B | 5 B2O3 + 3 Sm2O3 → 2 Sm3B5O12 | -1.39 | 4.2 |
| Al | 5 Al2O3 + 3 Sm2O3 → 2 Sm3Al5O12 | -1.02 | -1.2 |
| Ga | 5 Ga2O3 + 3 Sm2O3 → 2 Sm3Ga5O12 | -1.62 | -5.1 |

---

Reactions of Sb2O5 with oxides of group 12 (±14 kJ/mol)

| element | reaction | reaction energy per formula unit formed (kJ/mol) |
| --- | --- | --- |
| Zn | ZnO + Sb2O5 -> ZnSb2O6 | -130 |
| Cd | CdO + Sb2O5 -> CdSb2O6 | -150 |
| Hg | HgO + Sb2O5 -> HgSb2O6 | -91 |

---

Relaxed crystal structures (±0.05 eV per atom)

### NaFe2H3S2O8
Space group P-1 (No. 2), 32 atoms in the conventional cell
Cell: a = 6.305 Å, b = 7.793 Å, c = 8.924 Å, α = 100.79 °, β = 109.38 °, γ = 111.53 °
Na ×2 at 0.5713 0.1772 0.9145
Fe ×1 at 0.5000 0.0000 0.5000
Fe ×1 at 0.0000 0.0000 0.5000
Fe ×2 at 0.1843 0.1706 0.1898
H ×2 at 0.3921 0.2854 0.5058
H ×2 at 0.3046 0.5554 0.2675
H ×2 at 0.5556 0.5579 0.2694
S ×2 at 0.0622 0.3025 0.8473
S ×2 at 0.2418 0.7458 0.7009
O ×2 at 0.1737 0.2586 0.7261
O ×2 at 0.2132 0.7494 0.2621
O ×2 at 0.0366 0.1414 0.9269
O ×2 at 0.2645 0.9200 0.6357
O ×2 at 0.4908 0.1670 0.1540
O ×2 at 0.9125 0.2535 0.2009
O ×2 at 0.2962 0.1484 0.4313
O ×2 at 0.4125 0.4913 0.2937
Volume 180.1 Å³ per formula unit, formation energy -23.25 eV per formula unit

---

### Sr7CaCoFe7O20
Space group P1 (No. 1), 144 atoms in the conventional cell
Cell: a = 10.901 Å, b = 11.230 Å, c = 17.349 Å, α = 71.13 °, β = 71.74 °, γ = 89.97 °
Sr: neighbours 9 O at 2.42–3.34 Å
Ca: neighbours 8 O at 2.34–3.14 Å
Fe: neighbours 4 to 6 O at 1.81–2.29 Å
Co: neighbours 6 O at 1.90–2.38 Å
O: neighbours 0 to 2 Fe at 1.81–2.29 Å, 1 to 4 Sr at 2.42–3.34 Å, 0 to 2 Co at 1.90–2.38 Å, 0 to 2 Ca at 2.34–3.14 Å
Volume 474.1 Å³ per formula unit, formation energy -86.29 eV per formula unit

---

### HgCr2N2Cl2O7
Space group P-1 (No. 2), 56 atoms in the conventional cell
Cell: a = 6.061 Å, b = 8.684 Å, c = 19.005 Å, α = 87.11 °, β = 85.29 °, γ = 84.66 °
Cr ×2 at 0.8968 0.3068 0.4598
Cr ×2 at 0.4531 0.7135 0.0320
Cr ×2 at 0.2139 0.4714 0.3408
Cr ×2 at 0.7412 0.5229 0.1540
Hg ×2 at 0.6503 0.8238 0.4546
Hg ×2 at 0.0927 0.1557 0.0544
N ×2 at 0.2658 0.8227 0.2164
N ×2 at 0.7763 0.1690 0.2836
N ×2 at 0.8103 0.0434 0.2923
N ×2 at 0.2869 0.9457 0.2042
Cl ×2 at 0.8476 0.9818 0.0936
Cl ×2 at 0.3772 0.9892 0.4114
Cl ×2 at 0.7532 0.7237 0.2722
Cl ×2 at 0.2663 0.2728 0.2224
O ×2 at 0.9598 0.4201 0.3808
O ×2 at 0.5120 0.5988 0.1100
O ×2 at 0.7580 0.3458 0.9999
O ×2 at 0.3405 0.6319 0.5045
O ×2 at 0.8902 0.1315 0.4407
O ×2 at 0.3972 0.8889 0.0524
O ×2 at 0.9074 0.6759 0.4830
O ×2 at 0.3265 0.3055 0.0282
O ×2 at 0.2464 0.6460 0.3533
O ×2 at 0.7816 0.3412 0.1469
O ×2 at 0.4115 0.3630 0.3710
O ×2 at 0.9562 0.6007 0.1239
O ×2 at 0.2244 0.4569 0.2467
O ×2 at 0.7001 0.5500 0.2472
Volume 247.9 Å³ per formula unit, formation energy -13.55 eV per formula unit

---

### PbC4O4
Space group I4_1/amd (No. 141), 36 atoms in the conventional cell, origin choice 2
Cell: a = 7.306 Å, c = 10.314 Å
Pb ×4 at 0.0000 0.7500 0.1250
C ×8 at 0.0000 0.2500 0.5746
C ×8 at 0.0000 0.2500 0.4336
O ×16 at 0.3489 0.7500 0.1325
Volume 137.6 Å³ per formula unit, formation energy -6.15 eV per formula unit